Relaxed crystal structures (calculated, ±5 kJ/mol per atom)

### LiAgO2
Space group Pmna (No. 53), 8 atoms in the conventional cell
Cell: a = 5.335 Å, b = 4.775 Å, c = 3.520 Å
Li ×2 at 0.5000 0.5000 0.0000; neighbours 4 O at 2.01 Å
Ag ×2 at 0.5000 0.0000 0.5000; neighbours 4 O at 1.98 Å
O ×4 at 0.2500 0.2462 0.2500; neighbours 2 Ag at 1.98 Å, 2 Li at 2.01 Å
Volume 44.8 Å³ per formula unit, formation energy -319 kJ/mol

---

### Ca3Os3N5
Space group P-1 (No. 2), 22 atoms in the conventional cell
Cell: a = 6.022 Å, b = 6.648 Å, c = 8.117 Å, α = 98.78 °, β = 107.80 °, γ = 91.70 °
Ca ×2 at 0.7889 0.4938 0.6056; neighbours 5 N at 2.37–2.66 Å
Ca ×2 at 0.6420 0.8970 0.8460; neighbours 6 N at 2.30–2.69 Å
Ca ×2 at 0.6364 0.6565 0.1795; neighbours 7 N at 2.40–3.02 Å
Os ×2 at 0.9192 0.3271 0.0011; neighbours 4 N at 1.86–2.12 Å, 1 Os at 2.48 Å
Os ×2 at 0.7110 0.0054 0.4952; neighbours 4 N at 1.96–2.28 Å, 2 Os at 2.57–2.71 Å
Os ×2 at 0.1066 0.8983 0.7515; neighbours 3 N at 1.81–2.02 Å, 1 Os at 2.71 Å
N ×2 at 0.0434 0.1165 0.8881; neighbours 2 Os at 1.81–1.86 Å, 3 Ca at 2.41–2.69 Å
N ×2 at 0.9942 0.7850 0.4970; neighbours 3 Os at 1.98–2.28 Å, 3 Ca at 2.48–2.80 Å
N ×2 at 0.7320 0.5393 0.8917; neighbours 2 Os at 1.98–2.12 Å, 4 Ca at 2.40–2.59 Å
N ×2 at 0.5117 0.7753 0.5122; neighbours 2 Os at 1.96–2.01 Å, 4 Ca at 2.37–3.02 Å
N ×2 at 0.3457 0.7849 0.9416; neighbours 2 Os at 1.95–2.02 Å, 4 Ca at 2.30–2.97 Å
Volume 152.4 Å³ per formula unit, formation energy -205 kJ/mol